Relaxed crystal structures (calculated, machine-learned potential, ±0.7 kcal/mol per atom)

### YCr3O9
Space group P1 (No. 1), 52 atoms in the conventional cell
Cell: a = 5.506 Å, b = 7.943 Å, c = 15.576 Å, α = 89.96 °, β = 89.93 °, γ = 89.84 °
Y ×1 at 0.9653 0.2451 0.9795; neighbours 8 O at 2.21–2.43 Å
Y ×1 at 0.4662 0.7487 0.1870; neighbours 8 O at 2.21–2.43 Å
Y ×1 at 0.5347 0.2630 0.4803; neighbours 8 O at 2.21–2.44 Å
Y ×1 at 0.0347 0.7436 0.6865; neighbours 8 O at 2.21–2.44 Å
Cr ×1 at 0.9896 0.4343 0.2067; neighbours 4 O at 1.57–1.71 Å
Cr ×1 at 0.0125 0.5713 0.4590; neighbours 4 O at 1.57–1.71 Å
Cr ×1 at 0.0039 0.5049 0.8353; neighbours 6 O at 1.96–2.01 Å
Cr ×1 at 0.5016 0.4624 0.9855; neighbours 4 O at 1.62–1.68 Å
Cr ×1 at 0.5009 0.5033 0.3325; neighbours 6 O at 1.97–2.00 Å
Cr ×1 at 0.5149 0.4355 0.7095; neighbours 4 O at 1.57–1.71 Å
Cr ×1 at 0.4861 0.9336 0.9575; neighbours 4 O at 1.57–1.71 Å
Cr ×1 at 0.4994 0.0039 0.3341; neighbours 6 O at 1.97–2.01 Å
Cr ×1 at 0.4971 0.9648 0.6803; neighbours 4 O at 1.63–1.68 Å
Cr ×1 at 0.0008 0.9659 0.1843; neighbours 5 O at 1.62–2.54 Å
Cr ×1 at 0.9982 0.0399 0.4843; neighbours 5 O at 1.63–2.53 Å
Cr ×1 at 0.9954 0.0045 0.8313; neighbours 6 O at 1.96–2.03 Å
O ×1 at 0.4887 0.5843 0.0687; neighbours 1 Cr at 1.62 Å, 1 Y at 2.26 Å
O ×1 at 0.7495 0.4831 0.4231; neighbours 2 Cr at 1.71–1.97 Å, 1 Y at 2.29 Å
O ×1 at 0.7692 0.5424 0.7411; neighbours 2 Cr at 1.71–1.98 Å, 1 Y at 2.33 Å
O ×1 at 0.9982 0.4157 0.1025; neighbours 1 Cr at 1.63 Å, 1 Y at 2.35 Å
O ×1 at 0.2672 0.4641 0.4278; neighbours 2 Cr at 1.71–1.99 Å, 1 Y at 2.32 Å
O ×1 at 0.2504 0.5247 0.7451; neighbours 2 Cr at 1.71–1.96 Å, 1 Y at 2.29 Å
O ×1 at 0.7354 0.9630 0.2375; neighbours 2 Cr at 1.68–2.01 Å, 1 Y at 2.39 Å
O ×1 at 0.0068 0.9176 0.5682; neighbours 1 Cr at 1.63 Å, 1 Y at 2.31 Å
O ×1 at 0.7491 0.0241 0.9216; neighbours 2 Cr at 1.71–1.96 Å, 1 Y at 2.31 Å
O ×1 at 0.2578 0.9952 0.2395; neighbours 2 Cr at 1.67–1.99 Å, 1 Y at 2.41 Å
O ×1 at 0.5032 0.0887 0.5971; neighbours 1 Cr at 1.63 Å, 1 Y at 2.29 Å
O ×1 at 0.2301 0.0406 0.9262; neighbours 2 Cr at 1.71–1.99 Å, 1 Y at 2.33 Å
O ×1 at 0.2531 0.5232 0.2420; neighbours 2 Cr at 1.71–1.97 Å, 1 Y at 2.31 Å
O ×1 at 0.5090 0.4226 0.6052; neighbours 1 Cr at 1.63 Å, 1 Y at 2.33 Å
O ×1 at 0.2371 0.4604 0.9322; neighbours 2 Cr at 1.68–2.01 Å, 1 Y at 2.39 Å
O ×1 at 0.7348 0.5429 0.2374; neighbours 2 Cr at 1.71–1.99 Å, 1 Y at 2.34 Å
O ×1 at 0.0049 0.5833 0.5632; neighbours 1 Cr at 1.63 Å, 1 Y at 2.31 Å
O ×1 at 0.7564 0.4927 0.9292; neighbours 2 Cr at 1.67–2.00 Å, 1 Y at 2.41 Å
O ×1 at 0.9875 0.0838 0.0993; neighbours 1 Cr at 1.62 Å, 1 Y at 2.27 Å
O ×1 at 0.2637 0.0447 0.4309; neighbours 2 Cr at 1.68–2.01 Å, 1 Y at 2.42 Å
O ×1 at 0.2445 0.9923 0.7380; neighbours 2 Cr at 1.67–2.00 Å, 1 Y at 2.43 Å
O ×1 at 0.4945 0.9161 0.0618; neighbours 1 Cr at 1.63 Å, 1 Y at 2.36 Å
O ×1 at 0.7432 0.0136 0.4276; neighbours 2 Cr at 1.67–1.98 Å, 1 Y at 2.43 Å
O ×1 at 0.7629 0.9619 0.7331; neighbours 2 Cr at 1.68–2.03 Å, 1 Y at 2.40 Å
O ×1 at 0.0417 0.7761 0.1465; neighbours 1 Cr at 1.63 Å, 1 Y at 2.43 Å
O ×1 at 0.0294 0.7508 0.4165; neighbours 2 Cr at 1.57–2.53 Å
O ×1 at 0.0194 0.7574 0.8283; neighbours 2 Cr at 1.97–2.01 Å, 1 Y at 2.21 Å
O ×1 at 0.5430 0.2730 0.0236; neighbours 1 Cr at 1.63 Å, 1 Y at 2.43 Å
O ×1 at 0.5215 0.2516 0.3385; neighbours 2 Cr at 1.97–2.00 Å, 1 Y at 2.21 Å
O ×1 at 0.5306 0.2562 0.7520; neighbours 1 Cr at 1.57 Å
O ×1 at 0.4785 0.7550 0.3285; neighbours 2 Cr at 1.98–2.00 Å, 1 Y at 2.21 Å
O ×1 at 0.4578 0.7756 0.6419; neighbours 1 Cr at 1.63 Å, 1 Y at 2.44 Å
O ×1 at 0.4708 0.7557 0.9137; neighbours 1 Cr at 1.57 Å
O ×1 at 0.9717 0.2565 0.2510; neighbours 2 Cr at 1.57–2.54 Å
O ×1 at 0.9578 0.2290 0.5231; neighbours 1 Cr at 1.63 Å, 1 Y at 2.44 Å
O ×1 at 0.9796 0.2574 0.8380; neighbours 2 Cr at 1.97–2.01 Å, 1 Y at 2.21 Å
Volume 170.3 Å³ per formula unit, formation energy -647 kcal/mol

---

### Y2Cr3O12
Space group P-1 (No. 2), 34 atoms in the conventional cell
Cell: a = 5.021 Å, b = 6.719 Å, c = 14.013 Å, α = 84.32 °, β = 79.93 °, γ = 68.70 °
Y ×2 at 0.3674 0.1257 0.1250; neighbours 8 O at 2.30–2.50 Å
Y ×2 at 0.3775 0.7958 0.4549; neighbours 8 O at 2.31–2.47 Å
Cr ×2 at 0.9072 0.2782 0.9526; neighbours 4 O at 1.63–1.71 Å
Cr ×2 at 0.8515 0.9794 0.2970; neighbours 4 O at 1.62–1.72 Å
Cr ×2 at 0.8680 0.6217 0.6214; neighbours 4 O at 1.62–1.70 Å
O ×2 at 0.8308 0.1896 0.6817; neighbours 1 Cr at 1.65 Å, 1 Y at 2.31 Å
O ×2 at 0.7425 0.8625 0.0307; neighbours 1 Cr at 1.71 Å, 2 Y at 2.33–2.36 Å
O ×2 at 0.8265 0.5671 0.3686; neighbours 1 Cr at 1.62 Å, 1 Y at 2.41 Å
O ×2 at 0.8778 0.5167 0.9064; neighbours 1 Cr at 1.63 Å, 1 Y at 2.30 Å
O ×2 at 0.9062 0.1863 0.2398; neighbours 1 Cr at 1.62 Å, 1 Y at 2.50 Å
O ×2 at 0.9453 0.8278 0.5575; neighbours 1 Cr at 1.70 Å, 2 Y at 2.34–2.47 Å
O ×2 at 0.3235 0.1054 0.7688; neighbours 1 Cr at 1.64 Å, 1 Y at 2.37 Å
O ×2 at 0.1976 0.8484 0.1181; neighbours 1 Cr at 1.63 Å, 1 Y at 2.33 Å
O ×2 at 0.3336 0.4585 0.4415; neighbours 1 Cr at 1.70 Å, 2 Y at 2.36–2.38 Å
O ×2 at 0.6917 0.6901 0.7282; neighbours 1 Cr at 1.62 Å, 1 Y at 2.42 Å
O ×2 at 0.7073 0.2867 0.0590; neighbours 1 Cr at 1.64 Å, 1 Y at 2.35 Å
O ×2 at 0.6386 0.0225 0.4087; neighbours 1 Cr at 1.72 Å, 2 Y at 2.33–2.34 Å
Volume 216.7 Å³ per formula unit, formation energy -929 kcal/mol